Crystal structures (calculated, machine-learned potential, ±1.2 kcal/mol per atom)

### SrAlHOF4
Space group P-1 (No. 2), 32 atoms in the conventional cell
Cell: a = 6.333 Å, b = 7.894 Å, c = 8.246 Å, α = 90.76 °, β = 90.14 °, γ = 105.81 °
Sr ×2 at 0.6454 0.3599 0.1633; neighbours 7 F at 2.42–2.63 Å, 1 O at 2.87 Å
Sr ×2 at 0.8546 0.1432 0.6664; neighbours 7 F at 2.44–2.56 Å, 1 O at 2.66 Å
Al ×2 at 0.9252 0.8176 0.9306; neighbours 4 F at 1.77–1.83 Å, 2 O at 1.89–1.92 Å
Al ×2 at 0.5900 0.7083 0.4269; neighbours 4 F at 1.74–1.80 Å, 2 O at 1.87 Å
H ×2 at 0.7454 0.9271 0.1613; neighbours 1 O at 0.96 Å
H ×2 at 0.0388 0.4813 0.4766
O ×2 at 0.1099 0.0482 0.8845; neighbours 1 H at 0.96 Å, 2 Al at 1.89–1.92 Å, 1 Sr at 2.66 Å
O ×2 at 0.4180 0.4721 0.4260; neighbours 1 O at 1.58 Å, 2 Al at 1.87 Å, 1 Sr at 2.87 Å
F ×2 at 0.9811 0.2742 0.2421; neighbours 1 Al at 1.77 Å, 1 Sr at 2.49 Å
F ×2 at 0.5100 0.2103 0.7447; neighbours 1 Al at 1.75 Å, 1 Sr at 2.47 Å
F ×2 at 0.1947 0.1118 0.5148; neighbours 1 Al at 1.74 Å, 2 Sr at 2.44–2.56 Å
F ×2 at 0.2863 0.3815 0.0230; neighbours 1 Al at 1.81 Å, 2 Sr at 2.51–2.60 Å
F ×2 at 0.6029 0.2182 0.4519; neighbours 1 Al at 1.79 Å, 2 Sr at 2.56–2.63 Å
F ×2 at 0.8681 0.2533 0.9557; neighbours 1 Al at 1.82 Å, 2 Sr at 2.50–2.52 Å
F ×2 at 0.2972 0.1219 0.1761; neighbours 1 Al at 1.83 Å, 2 Sr at 2.44–2.48 Å
F ×2 at 0.2112 0.3629 0.6932; neighbours 1 Al at 1.80 Å, 2 Sr at 2.42–2.45 Å
Volume 99.1 Å³ per formula unit, formation energy −615 kcal/mol

### Li2HgAlF6
Space group Fm-3m (No. 225), 40 atoms in the conventional cell
Cell: a = 8.406 Å
Li ×8 at 0.2500 0.2500 0.2500
Al ×4 at 0.0000 0.0000 0.5000; neighbours 6 F at 1.79 Å
Hg ×4 at 0.5000 0.5000 0.0000; neighbours 6 F at 2.41 Å
F ×24 at 0.2135 0.5000 0.0000; neighbours 1 Al at 1.79 Å, 1 Hg at 2.41 Å
Volume 148.5 Å³ per formula unit, formation energy −590 kcal/mol